# Crystal structure (calculated, ±0.03 eV per atom)

V6F13
Space group P-1 (No. 2), 38 atoms in the conventional cell
Cell: a = 7.865 Å, b = 7.962 Å, c = 10.142 Å, α = 71.32 °, β = 76.13 °, γ = 62.62 °
V ×2 at 0.9615 0.9212 0.7495; neighbours 6 F at 2.00–2.14 Å
V ×2 at 0.8648 0.7196 0.4976; neighbours 6 F at 2.05–2.08 Å
V ×2 at 0.7803 0.5693 0.9827; neighbours 6 F at 1.85–2.07 Å, 1 V at 2.79 Å
V ×2 at 0.4218 0.8457 0.4967; neighbours 6 F at 2.06–2.09 Å
V ×2 at 0.6850 0.3560 0.7515; neighbours 6 F at 1.99–2.14 Å
V ×2 at 0.7522 0.5104 0.2721; neighbours 6 F at 2.04–2.11 Å, 1 V at 2.79 Å
F ×2 at 0.8296 0.9999 0.3892; neighbours 3 V at 2.07–2.09 Å
F ×2 at 0.7717 0.8094 0.8734; neighbours 2 V at 1.86–2.05 Å
F ×2 at 0.6049 0.8710 0.6017; neighbours 3 V at 2.06–2.09 Å
F ×2 at 0.6840 0.7105 0.3830; neighbours 3 V at 2.04–2.09 Å
F ×2 at 0.6456 0.5293 0.8779; neighbours 2 V at 1.85–2.05 Å
F ×2 at 0.2607 0.8434 0.3643; neighbours 3 V at 2.06–2.11 Å
F ×2 at 0.8889 0.4434 0.6126; neighbours 3 V at 2.07–2.09 Å
F ×2 at 0.1812 0.6701 0.8614; neighbours 3 V at 2.00–2.14 Å
F ×2 at 0.9502 0.5764 0.1066; neighbours 3 V at 2.04–2.11 Å
F ×2 at 0.4649 0.5706 0.6231; neighbours 3 V at 2.04–2.13 Å
F ×2 at 0.5587 0.6882 0.1241; neighbours 3 V at 2.04–2.14 Å
F ×2 at 0.1051 0.8756 0.1487; neighbours 2 V at 1.99 Å
F ×2 at 0.0279 0.7221 0.6270; neighbours 3 V at 2.04–2.13 Å
Volume 265.5 Å³ per formula unit, formation energy −55.05 eV per formula unit

* * *

# Crystal structures (±0.03 eV/atom)

### Xe2VF17
Space group P2_1/c (No. 14), 80 atoms in the conventional cell
Cell: a = 8.314 Å, b = 8.834 Å, c = 16.839 Å, β = 114.27 °
V ×4; neighbours 6 F at 1.73–1.82 Å
Xe ×4; neighbours 6 F at 1.83–2.26 Å
Xe ×4; neighbours 6 F at 1.83–2.25 Å
F ×4; neighbours 1 V at 1.76 Å
F ×4; neighbours 1 V at 1.73 Å
F ×4; neighbours 1 V at 1.73 Å
F ×4; neighbours 1 Xe at 1.88 Å
F ×4; neighbours 1 Xe at 1.87 Å
F ×4; neighbours 1 Xe at 1.83 Å
F ×4; neighbours 1 Xe at 1.85 Å
F ×4; neighbours 1 Xe at 1.85 Å
F ×4; neighbours 2 Xe at 2.25 Å
F ×4; neighbours 1 Xe at 1.85 Å
F ×4; neighbours 1 Xe at 1.85 Å
F ×4; neighbours 1 Xe at 1.83 Å
F ×4; neighbours 1 Xe at 1.87 Å
F ×4; neighbours 1 Xe at 1.88 Å
F ×4; neighbours 1 V at 1.82 Å
F ×4; neighbours 1 V at 1.82 Å
F ×4; neighbours 1 V at 1.77 Å
Volume 281.9 Å³ per formula unit, formation energy -1.141 eV/atom

### ZnVF5
Space group P2_1/c (No. 14), 28 atoms in the conventional cell
Cell: a = 5.018 Å, b = 9.660 Å, c = 7.430 Å, β = 109.65 °
V ×4; neighbours 6 F at 1.87–2.00 Å
Zn ×4; neighbours 5 F at 1.93–2.18 Å
F ×4; neighbours 1 V at 1.92 Å, 1 Zn at 1.98 Å
F ×4; neighbours 1 V at 1.90 Å, 2 Zn at 2.07–2.18 Å
F ×4; neighbours 1 V at 1.87 Å, 1 Zn at 1.94 Å
F ×4; neighbours 1 V at 1.90 Å, 1 Zn at 1.93 Å
F ×4; neighbours 2 V at 1.99 Å
Volume 84.8 Å³ per formula unit, formation energy -2.910 eV/atom

### ZnVF6
Space group P-1 (No. 2), 8 atoms in the conventional cell
Cell: a = 4.993 Å, b = 4.997 Å, c = 5.312 Å, α = 117.87 °, β = 90.08 °, γ = 119.29 °
V ×1; neighbours 6 F at 1.79–1.86 Å
Zn ×1; neighbours 6 F at 1.99–2.08 Å
F ×2; neighbours 1 V at 1.79 Å, 1 Zn at 2.08 Å
F ×2; neighbours 1 V at 1.86 Å, 1 Zn at 1.99 Å
F ×2; neighbours 1 V at 1.86 Å, 1 Zn at 1.99 Å
Volume 97.5 Å³ per formula unit, formation energy -2.814 eV/atom

### WF5
Space group P-1 (No. 2), 12 atoms in the conventional cell
Cell: a = 4.930 Å, b = 4.937 Å, c = 7.490 Å, α = 103.06 °, β = 108.70 °, γ = 99.18 °
W ×1; neighbours 6 F at 1.82–2.00 Å
W ×1; neighbours 6 F at 1.82–2.00 Å
F ×2; neighbours 2 W at 2.00 Å
F ×2; neighbours 1 W at 1.82 Å
F ×2; neighbours 1 W at 1.82 Å
F ×2; neighbours 1 W at 1.88 Å
F ×2; neighbours 1 W at 1.87 Å
Volume 81.4 Å³ per formula unit, formation energy -2.474 eV/atom

### ZnWF4
Space group P1 (No. 1), 12 atoms in the conventional cell
Cell: a = 3.473 Å, b = 7.111 Å, c = 7.483 Å, α = 96.80 °, β = 91.15 °, γ = 101.59 °
Zn ×1; neighbours 4 F at 1.87–2.03 Å
Zn ×1; neighbours 4 F at 1.90–2.03 Å
W ×1; neighbours 4 F at 1.95–2.31 Å, 2 W at 2.29–2.68 Å
W ×1; neighbours 4 F at 2.02–2.11 Å, 2 W at 2.29–2.68 Å
F ×1; neighbours 1 W at 1.95 Å, 1 Zn at 2.03 Å
F ×1; neighbours 1 Zn at 2.03 Å, 1 W at 2.04 Å
F ×1; neighbours 1 Zn at 1.87 Å, 1 W at 2.31 Å
F ×1; neighbours 2 W at 2.07 Å
F ×1; neighbours 2 Zn at 1.90 Å
F ×1; neighbours 1 Zn at 2.03 Å, 1 W at 2.11 Å
F ×1; neighbours 1 Zn at 1.93 Å, 1 W at 2.05 Å
F ×1; neighbours 1 Zn at 2.02 Å, 1 W at 2.02 Å
Volume 89.8 Å³ per formula unit, formation energy -2.050 eV/atom

### ZnWF5
Space group P-1 (No. 2), 14 atoms in the conventional cell
Cell: a = 5.222 Å, b = 5.433 Å, c = 7.526 Å, α = 69.29 °, β = 73.78 °, γ = 75.45 °
Zn ×2; neighbours 5 F at 1.91–2.20 Å
W ×1; neighbours 6 F at 2.04–2.09 Å
W ×1; neighbours 6 F at 2.04–2.08 Å
F ×2; neighbours 2 W at 2.08 Å
F ×2; neighbours 1 Zn at 1.91 Å, 1 W at 2.04 Å
F ×2; neighbours 1 Zn at 1.92 Å, 1 W at 2.04 Å
F ×2; neighbours 1 Zn at 1.97 Å, 1 W at 2.05 Å
F ×2; neighbours 2 Zn at 2.04–2.20 Å, 1 W at 2.05 Å
Volume 94.5 Å³ per formula unit, formation energy -2.265 eV/atom

### ZnWF6
Space group P-1 (No. 2), 8 atoms in the conventional cell
Cell: a = 5.044 Å, b = 5.086 Å, c = 5.509 Å, α = 63.42 °, β = 62.90 °, γ = 61.08 °
Zn ×1; neighbours 6 F at 1.98–2.03 Å
W ×1; neighbours 6 F at 1.95–2.00 Å
F ×2; neighbours 1 W at 1.95 Å, 1 Zn at 2.03 Å
F ×2; neighbours 1 Zn at 1.98 Å, 1 W at 2.00 Å
F ×2; neighbours 1 W at 1.95 Å, 1 Zn at 2.03 Å
Volume 105.3 Å³ per formula unit, formation energy -2.521 eV/atom

### ZnWF5
Space group P2_1/c (No. 14), 28 atoms in the conventional cell
Cell: a = 4.982 Å, b = 10.356 Å, c = 7.542 Å, β = 108.27 °
Zn ×4; neighbours 5 F at 1.91–2.20 Å
W ×4; neighbours 6 F at 2.02–2.09 Å
F ×4; neighbours 1 Zn at 1.96 Å, 1 W at 2.06 Å
F ×4; neighbours 2 Zn at 2.03–2.20 Å, 1 W at 2.06 Å
F ×4; neighbours 1 Zn at 1.93 Å, 1 W at 2.02 Å
F ×4; neighbours 1 Zn at 1.91 Å, 1 W at 2.05 Å
F ×4; neighbours 2 W at 2.08 Å
Volume 92.4 Å³ per formula unit, formation energy -2.251 eV/atom